Relaxed crystal structures (calculated, machine-learned potential, ±0.05 eV/atom)

### MgYCu
Space group F-43m (No. 216), 12 atoms in the conventional cell
Cell: a = 6.791 Å
Y ×4 at 0.7500 0.7500 0.7500; neighbours 4 Mg at 2.94 Å, 4 Cu at 2.94 Å
Mg ×4 at 0.0000 0.5000 0.0000; neighbours 4 Y at 2.94 Å, 6 Cu at 3.40 Å
Cu ×4 at 0.0000 0.0000 0.0000; neighbours 4 Y at 2.94 Å, 6 Mg at 3.40 Å
Volume 78.3 Å³ per formula unit, formation energy 0.614 eV/atom
Same arrangement of atoms: TaOsPb, LiVSb, ScNiSb, ZrPtGe

### Mg14YCu
Space group P-6m2 (No. 187), 16 atoms in the conventional cell
Cell: a = 6.407 Å, c = 10.128 Å
Y ×1 at 0.0000 0.0000 0.0000; neighbours 12 Mg at 3.20–3.22 Å
Mg ×3 at 0.0143 0.5071 0.0000; neighbours 10 Mg at 3.07–3.34 Å, 2 Y at 3.20 Å
Mg ×3 at 0.9922 0.4961 0.5000; neighbours 10 Mg at 3.05–3.28 Å, 2 Cu at 3.20 Å
Mg ×6 at 0.1616 0.8384 0.2644; neighbours 1 Cu at 2.98 Å, 10 Mg at 3.05–3.30 Å, 1 Y at 3.22 Å
Mg ×2 at 0.6667 0.3333 0.2388; neighbours 12 Mg at 3.09–3.21 Å
Cu ×1 at 0.0000 0.0000 0.5000; neighbours 12 Mg at 2.98–3.20 Å
Volume 360.0 Å³ per formula unit, formation energy 0.018 eV/atom
Same arrangement of atoms: Mg14ZnGa, KMg14Y, SrMg14Ti, KMg14Hf